## Crystal structures (computed, from a machine-learned potential, ±1.2 kcal/mol per atom)

Ag3Au
Space group I4/mmm (No. 139), 8 atoms in the conventional cell
Cell: a = 4.058 Å, c = 8.093 Å
Ag ×4 at 0.0000 0.5000 0.2500
Ag ×2 at 0.5000 0.5000 0.0000
Au ×2 at 0.0000 0.0000 0.0000
Volume 66.6 Å³ per formula unit, formation energy -4 kcal/mol
Same arrangement of atoms: K3In, Rh3Si, Rh3Zn, Rb3Na

Ag3Au
Space group P6_3/mmc (No. 194), 8 atoms in the conventional cell
Cell: a = 5.719 Å, c = 4.712 Å
Ag ×6 at 0.3336 0.1668 0.7500
Au ×2 at 0.6667 0.3333 0.2500
Volume 66.7 Å³ per formula unit, formation energy -3 kcal/mol
Same arrangement of atoms: SrNd3, Ti3Bi, Ho3Tm, YbPm3

AgAu3
Space group Pm-3m (No. 221), 4 atoms in the conventional cell
Cell: a = 4.053 Å
Ag ×1 at 0.5000 0.5000 0.5000
Au ×3 at 0.5000 0.0000 0.0000
Volume 66.6 Å³ per formula unit, formation energy -4 kcal/mol
Same arrangement of atoms: OsAu3, Tl3Ge, Ba3Sm, Mg3Bi

AgBa4AuO6
Space group Cmcm (No. 63), 48 atoms in the conventional cell
Cell: a = 13.227 Å, b = 5.752 Å, c = 11.322 Å
Ba ×8 at 0.8545 0.4303 0.7500
Ba ×8 at 0.8533 0.0000 0.5000
Ag ×4 at 0.0000 0.1001 0.2500
Au ×4 at 0.0000 0.5000 0.0000
O ×8 at 0.6602 0.5998 0.2500
O ×8 at 0.8464 0.5000 0.5000
O ×8 at 0.5000 0.2706 0.3911
Volume 215.4 Å³ per formula unit, formation energy -591 kcal/mol

CaAgAu2
Space group I-4m2 (No. 119), 8 atoms in the conventional cell
Cell: a = 4.249 Å, c = 8.471 Å
Ca ×2 at 0.0000 0.0000 0.0000
Ag ×2 at 0.0000 0.5000 0.2500
Au ×2 at 0.5000 0.5000 0.0000
Au ×2 at 0.5000 0.0000 0.2500
Volume 76.5 Å³ per formula unit, formation energy -35 kcal/mol

AgAu2Cd
Space group Fm-3m (No. 225), 16 atoms in the conventional cell
Cell: a = 6.520 Å
Cd ×4 at 0.0000 0.5000 0.0000
Ag ×4 at 0.0000 0.5000 0.5000
Au ×8 at 0.7500 0.2500 0.7500
Volume 69.3 Å³ per formula unit, formation energy -11 kcal/mol
Same arrangement of atoms: LiPd2Hg, YbAu2Ga, Hf2NbIr, Mg2IrAg

AgAuCd2
Space group Fm-3m (No. 225), 16 atoms in the conventional cell
Cell: a = 6.605 Å
Cd ×8 at 0.7500 0.2500 0.7500
Ag ×4 at 0.5000 0.0000 0.5000
Au ×4 at 0.5000 0.0000 0.0000
Volume 72.1 Å³ per formula unit, formation energy -16 kcal/mol
Same arrangement of atoms: CaYRh2, Ti2OsRh, Sc2TcTl, Sc2MnGe

CeAgAu2
Space group Fm-3m (No. 225), 16 atoms in the conventional cell
Cell: a = 6.976 Å
Ce ×4 at 0.5000 0.5000 0.5000
Ag ×4 at 0.0000 0.0000 0.0000
Au ×8 at 0.2500 0.2500 0.7500
Volume 84.9 Å³ per formula unit, formation energy -46 kcal/mol
Same arrangement of atoms: PaNi2Ge, LaAu2Cd